Relaxed crystal structures (calculated, ±1.2 kcal/mol per atom)

### In5Bi3S12
Space group C2/m (No. 12), 80 atoms in the conventional cell
Cell: a = 32.907 Å, b = 3.850 Å, c = 14.292 Å, β = 90.38 °
In ×2 at 0.5000 0.5000 0.0000
In ×2 at 0.5000 0.5000 0.5000
In ×4 at 0.7177 0.5000 0.4163
In ×4 at 0.9022 0.5000 0.5047
In ×4 at 0.6737 0.0000 0.2199
In ×4 at 0.9288 0.0000 0.2791
Bi ×4 at 0.6346 0.5000 0.9859
Bi ×4 at 0.8208 0.5000 0.2683
Bi ×4 at 0.5524 0.0000 0.2122
S ×4 at 0.9933 0.0000 0.1811
S ×4 at 0.5623 0.5000 0.4009
S ×4 at 0.6147 0.5000 0.1827
S ×4 at 0.7225 0.5000 0.2362
S ×4 at 0.8960 0.5000 0.1872
S ×4 at 0.9665 0.5000 0.3928
S ×4 at 0.5532 0.0000 0.0282
S ×4 at 0.6625 0.0000 0.3984
S ×4 at 0.8048 0.0000 0.1487
S ×4 at 0.8739 0.0000 0.3974
S ×4 at 0.7724 0.0000 0.4088
S ×4 at 0.6830 0.0000 0.0402
Volume 452.7 Å³ per formula unit, formation energy -265 kcal/mol

---

### Y7Pt3
Space group P6_3mc (No. 186), 20 atoms in the conventional cell
Cell: a = 9.822 Å, c = 6.283 Å
Y ×2 at 0.3333 0.6667 0.4485
Y ×6 at 0.1258 0.2516 0.2564
Y ×6 at 0.5406 0.0812 0.4448
Pt ×6 at 0.8100 0.6200 0.1802
Volume 262.5 Å³ per formula unit, formation energy -181 kcal/mol
Same arrangement of atoms: Th7Os3, La7Pt3, Er7Rh3, Ho7Rh3